## Polymorphs of ZnN (computed, from a machine-learned potential, ±7 meV/atom)

1) F-43m, 24.0 Å³ per formula unit, relative energy 43 meV/atom
   Zn: 4 N at 1.98 Å
   N: 4 Zn at 1.98 Å

2) Fm-3m, 19.8 Å³ per formula unit, relative energy 30 meV/atom
   Zn: 6 N at 2.15 Å
   N: 6 Zn at 2.15 Å

3) P6_3/mmc, 23.0 Å³ per formula unit, relative energy 0 meV/atom
   Zn: 5 N at 2.02–2.18 Å
   N: 5 Zn at 2.02–2.18 Å

4) Pm-3m, 19.6 Å³ per formula unit, relative energy 458 meV/atom
   Zn: 8 N at 2.33 Å
   N: 8 Zn at 2.33 Å

---

## Polymorphs of ZnN4S2O8

A) P-1, 238.1 Å³ per formula unit, energy above the lowest 5 meV/atom; a = 5.071 Å, b = 5.767 Å, c = 8.425 Å, α = 83.8 °, β = 76.5 °, γ = 87.1 °
   Zn (0.000, 0.000, 0.000): 4 O at 2.02 Å, 2 N at 2.34 Å
   S (0.412, 0.230, 0.166): 4 O at 1.46–1.48 Å
   N (0.899, 0.774, 0.253): 1 N at 1.10 Å, 1 Zn at 2.34 Å
   N (0.865, 0.665, 0.370): 1 N at 1.10 Å
   O (0.648, 0.191, 0.035): 1 S at 1.46 Å, 1 Zn at 2.03 Å
   O (0.165, 0.237, 0.105): 1 S at 1.46 Å, 1 Zn at 2.02 Å
   O (0.433, 0.445, 0.244): 1 S at 1.48 Å
   O (0.400, 0.065, 0.315): 1 S at 1.48 Å
B) P-1, 229.5 Å³ per formula unit, energy above the lowest 0 meV/atom; a = 4.863 Å, b = 6.804 Å, c = 6.977 Å, α = 90.5 °, β = 91.5 °, γ = 96.0 °
   Zn (0.000, 0.000, 0.000): 4 O at 2.01 Å, 2 N at 2.33 Å
   S (0.528, 0.240, 0.809): 4 O at 1.46–1.48 Å
   N (0.055, 0.800, 0.733): 1 N at 1.10 Å, 1 Zn at 2.33 Å
   N (0.076, 0.699, 0.612): 1 N at 1.10 Å
   O (0.360, 0.170, 0.969): 1 S at 1.46 Å, 1 Zn at 2.01 Å
   O (0.811, 0.193, 0.837): 1 S at 1.46 Å, 1 Zn at 2.02 Å
   O (0.519, 0.454, 0.774): 1 S at 1.48 Å
   O (0.407, 0.171, 0.620): 1 S at 1.48 Å

---

## Polymorphs of ZnNi2S4

1) Fd-3m, 115.0 Å³ per formula unit, energy above the lowest 0 meV/atom; a = 9.726 Å; origin choice 2
   Zn (0.125, 0.125, 0.125): 4 S at 2.32 Å
   Ni (0.750, 0.750, 0.500): 6 S at 2.31 Å
   S (0.237, 0.013, 0.513): 3 Ni at 2.31 Å, 1 Zn at 2.32 Å
2) Imma, 115.2 Å³ per formula unit, energy above the lowest 76 meV/atom; a = 6.823 Å, b = 6.984 Å, c = 9.666 Å
   Zn (0.000, 0.000, 0.500): 6 S at 2.47 Å
   Ni (0.250, 0.250, 0.750): 6 S at 2.28 Å
   Ni (0.000, 0.500, 0.000): 6 S at 2.38–2.40 Å
   S (0.500, 0.467, 0.745): 3 Ni at 2.28–2.38 Å, 1 Zn at 2.47 Å
   S (0.259, 0.250, 0.515): 3 Ni at 2.28–2.40 Å, 2 Zn at 2.49 Å

---

## Polymorphs of ZnNi4O8 (±8 kJ/mol)

A) P1, 127.4 Å³ per formula unit, energy above the lowest 159.1 kJ/mol; a = 2.863 Å, b = 6.735 Å, c = 6.921 Å, α = 81.7 °, β = 78.6 °, γ = 78.4 °
   Zn: 5 O at 2.02–2.24 Å
   Ni: 6 O at 1.82–2.12 Å
   O: 3 Ni at 1.82–2.12 Å, 0 to 2 Zn at 2.02–2.24 Å
B) R-3m, 136.0 Å³ per formula unit, energy above the lowest 0.0 kJ/mol; a = 5.656 Å, c = 14.725 Å
   Zn: 6 O at 2.10 Å
   Ni: 6 O at 1.87–2.02 Å
   O: 3 Ni at 1.87–2.02 Å, 0 to 1 Zn at 2.10 Å

---

## Polymorphs of ZnNi4S8 (±2 kcal/mol)

1) R-3m, 217.7 Å³ per formula unit, relative energy 1.2 kcal/mol
   Zn: 6 S at 2.45 Å
   Ni: 6 S at 2.34 Å
   Ni: 6 S at 2.27–2.29 Å
   S: 3 Ni at 2.27–2.34 Å, 1 Zn at 2.45 Å
   S: 3 Ni at 2.29 Å
2) R-3m, 221.2 Å³ per formula unit, relative energy 0.0 kcal/mol
   Zn: 6 S at 2.48 Å
   Ni: 6 S at 2.26 Å
   Ni: 6 S at 2.34 Å
   S: 3 Ni at 2.26–2.34 Å, 1 Zn at 2.48 Å
   S: 3 Ni at 2.27 Å

---

## Polymorphs of ZnNiF5 (±1.1 kcal/mol)

1) P-1, 80.3 Å³ per formula unit, relative energy 0.0 kcal/mol; a = 4.995 Å, b = 5.211 Å, c = 7.137 Å, α = 107.7 °, β = 97.2 °, γ = 110.1 °
   Zn (0.462, 0.230, 0.759): 5 F at 1.94–2.05 Å
   Ni (0.000, 0.000, 0.000): 6 F at 1.79–2.00 Å
   Ni (0.000, 0.500, 0.500): 6 F at 1.77–2.00 Å
   F (0.890, 0.125, 0.262): 2 Ni at 2.00 Å, 1 Zn at 2.02 Å
   F (0.838, 0.637, 0.341): 1 Ni at 1.77 Å, 1 Zn at 1.99 Å
   F (0.256, 0.886, 0.116): 1 Ni at 1.80 Å, 1 Zn at 1.94 Å
   F (0.298, 0.341, 0.046): 1 Ni at 1.79 Å, 1 Zn at 2.05 Å
   F (0.355, 0.699, 0.464): 1 Ni at 1.82 Å, 1 Zn at 1.99 Å
2) P2_1/c, 78.4 Å³ per formula unit, relative energy 0.2 kcal/mol; a = 4.866 Å, b = 9.323 Å, c = 7.401 Å, β = 110.9 °
   Zn (0.968, 0.014, 0.760): 6 F at 1.96–2.18 Å
   Ni (0.382, 0.757, 0.623): 6 F at 1.76–2.01 Å
   F (0.066, 0.873, 0.591): 1 Ni at 1.83 Å, 1 Zn at 1.98 Å
   F (0.144, 0.610, 0.507): 1 Ni at 1.80 Å, 2 Zn at 2.07–2.18 Å
   F (0.393, 0.402, 0.758): 1 Ni at 1.76 Å, 1 Zn at 2.01 Å
   F (0.301, 0.148, 0.845): 1 Ni at 1.80 Å, 1 Zn at 1.96 Å
   F (0.339, 0.671, 0.861): 2 Ni at 1.99–2.01 Å, 1 Zn at 2.06 Å